## Mixtures of solids and their lowest-energy products at 0 K (calculated)

Ho2Se3 + BeSe: no products of lower energy found

2 RuO2 + Gd2O3 -> Gd2Ru2O7
Formation energies (eV): RuO2 -3.22; Gd2O3 -19.06; Gd2Ru2O7 -25.96.
ΔE = 1×(-25.96) − 2×(-3.22) − 1×(-19.06) = -0.46 ± 0.18 eV

IrF4 + ThF4: no products of lower energy found


3 CdS + 2 Tb -> 3 Cd + Tb2S3   -165 ± 6 kcal/mol
4 EuS + 4 PuS2 -> Eu3S4 + EuS2 + 2 Pu2S3   -15 ± 11 kcal/mol
IrBr3 + ThBr4: no products of lower energy found
PbO2 + 2 Co -> Pb + 2 CoO   -46 ± 2 kcal/mol
SbI3 + TlI3: no products of lower energy found
PdS + Ag: no products of lower energy found
HgBr2 + PBr5: no products of lower energy found
Rh2S3 + 3 Cd -> 2 Rh + 3 CdS   -44 ± 6 kcal/mol


Er2Te3 + 2 La -> Er + ErTe + 2 LaTe
Formation energies (kJ/mol): Er2Te3 -796.5; La 0.0; Er 0.0; ErTe -290.5; LaTe -343.1.
ΔE = 1×(0.0) + 1×(-290.5) + 2×(-343.1) − 1×(-796.5) − 2×(0.0) ≈ -180 ± 30 kJ/mol

6 Yb2Se3 + 12 GeSe -> 5 Ge + 7 GeSe2 + 4 Yb3Se4
Formation energies (kJ/mol): Yb2Se3 -899; GeSe -47; Ge 0; GeSe2 -94; Yb3Se4 -1329.
ΔE = 5×(0) + 7×(-94) + 4×(-1329) − 6×(-899) − 12×(-47) = -16 ± 150 kJ/mol

FeF2 + NaF -> NaFeF3
Formation energies (kJ/mol): FeF2 -714; NaF -576; NaFeF3 -1299.
ΔE = 1×(-1299) − 1×(-714) − 1×(-576) = -9 ± 4 kJ/mol

BaBr2 + CdBr2: no products of lower energy found

Lu2S3 + Ir2S3: no products of lower energy found

SnBr4 + PmBr3: no products of lower energy found

PmN + Si3N4: no products of lower energy found

NaBr + HfBr4: no products of lower energy found


11 GeSe + 11 Ni -> 2 Ni5Ge3 + 5 GeSe2 + NiSe
Formation energies (eV): GeSe −0.485; Ni 0.000; Ni5Ge3 −2.870; GeSe2 −0.971; NiSe −0.812.
ΔE = 2×(−2.870) + 5×(−0.971) + 1×(−0.812) − 11×(−0.485) − 11×(0.000) ≈ −6.07 ± 1.3 eV

ZnCl2 + Ca -> Zn + CaCl2
Formation energies (eV): ZnCl2 −4.35; Ca 0.00; Zn 0.00; CaCl2 −8.30.
ΔE = 1×(0.00) + 1×(−8.30) − 1×(−4.35) − 1×(0.00) = −3.95 ± 0.08 eV

SmF3 + Hg: no products of lower energy found

NdI3 + GeI2: no products of lower energy found


FeF3 + AsF3: no products of lower energy found

PuSe2 + Na2Se: no products of lower energy found

PrBr3 + CsBr: no products of lower energy found

SiCl4 + IrCl3: no products of lower energy found

WTe2 + UTe3: no products of lower energy found

PrBr3 + BiBr3: no products of lower energy found

PrI3 + Ir: no products of lower energy found

RuF3 + SnF4: no products of lower energy found

K2O + 2 CuO ⟶ KCuO + KCuO2
Formation energies (eV): K2O -3.628; CuO -1.609; KCuO -3.509; KCuO2 -4.625.
ΔE = 1×(-3.509) + 1×(-4.625) − 1×(-3.628) − 2×(-1.609) ≈ -1.29 ± 0.12 eV

5 In2Te3 + 3 Hg ⟶ In4Te3 + 3 HgIn2Te4
Formation energies (eV): In2Te3 -1.967; Hg 0.000; In4Te3 -2.441; HgIn2Te4 -2.644.
ΔE = 1×(-2.441) + 3×(-2.644) − 5×(-1.967) − 3×(0.000) ≈ -0.54 ± 1.1 eV


LaF3 + XeF2: no products of lower energy found

Li3N + Mg3N2 → 3 LiMgN
Formation energies (kJ/mol): Li3N -167.8; Mg3N2 -437.5; LiMgN -224.1.
ΔE = 3×(-224.1) − 1×(-167.8) − 1×(-437.5) ≈ -67 ± 30 kJ/mol